Relaxed crystal structures (computed, machine-learned potential, ±3 kJ/mol per atom)

K2Co6Cu2VAs5O24
Space group P1 (No. 1), 40 atoms in the conventional cell
Cell: a = 6.768 Å, b = 8.793 Å, c = 8.831 Å, α = 92.61 °, β = 106.01 °, γ = 105.72 °
K ×1; neighbours 10 O at 2.62–3.34 Å
K ×1; neighbours 10 O at 2.62–3.36 Å
V ×1; neighbours 4 O at 1.67–1.75 Å
Co ×1; neighbours 6 O at 2.03–2.15 Å
Co ×1; neighbours 6 O at 2.03–2.14 Å
Co ×1; neighbours 6 O at 2.03–2.16 Å
Co ×1; neighbours 6 O at 2.02–2.15 Å
Co ×1; neighbours 6 O at 2.06–2.17 Å
Co ×1; neighbours 6 O at 2.08–2.17 Å
Cu ×1; neighbours 4 O at 1.90–1.96 Å
Cu ×1; neighbours 4 O at 1.92–1.95 Å
As ×1; neighbours 4 O at 1.68–1.71 Å
As ×1; neighbours 4 O at 1.68–1.71 Å
As ×1; neighbours 4 O at 1.66–1.69 Å
As ×1; neighbours 4 O at 1.67–1.70 Å
As ×1; neighbours 4 O at 1.66–1.70 Å
O ×1; neighbours 1 As at 1.69 Å, 2 Co at 2.09–2.12 Å, 1 K at 3.35 Å
O ×1; neighbours 1 As at 1.69 Å, 2 Co at 2.08–2.12 Å, 1 K at 3.36 Å
O ×1; neighbours 1 V at 1.72 Å, 2 Co at 2.08 Å, 1 K at 3.28 Å
O ×1; neighbours 1 As at 1.69 Å, 2 Co at 2.07–2.12 Å, 1 K at 3.34 Å
O ×1; neighbours 1 As at 1.69 Å, 2 Co at 2.10–2.16 Å, 1 K at 3.03 Å
O ×1; neighbours 1 As at 1.69 Å, 2 Co at 2.10–2.12 Å, 1 K at 2.95 Å
O ×1; neighbours 1 V at 1.73 Å, 2 Co at 2.08 Å, 1 K at 2.90 Å
O ×1; neighbours 1 As at 1.69 Å, 2 Co at 2.10 Å, 1 K at 2.96 Å
O ×1; neighbours 1 As at 1.68 Å, 2 Co at 2.15–2.17 Å, 1 K at 2.91 Å
O ×1; neighbours 1 As at 1.69 Å, 2 Co at 2.14–2.16 Å, 1 K at 2.89 Å
O ×1; neighbours 1 As at 1.68 Å, 2 Co at 2.15 Å, 1 K at 2.88 Å
O ×1; neighbours 1 As at 1.68 Å, 2 Co at 2.15–2.17 Å, 1 K at 2.89 Å
O ×1; neighbours 1 As at 1.67 Å, 1 Co at 2.02 Å, 2 K at 2.62–2.65 Å
O ×1; neighbours 1 As at 1.66 Å, 1 Co at 2.03 Å, 2 K at 2.62–2.64 Å
O ×1; neighbours 1 V at 1.67 Å, 1 Co at 2.03 Å, 2 K at 2.63–2.69 Å
O ×1; neighbours 1 As at 1.66 Å, 1 Co at 2.03 Å, 2 K at 2.62–2.65 Å
O ×1; neighbours 1 As at 1.71 Å, 1 Cu at 1.95 Å, 1 Co at 2.05 Å
O ×1; neighbours 1 As at 1.71 Å, 1 Cu at 1.96 Å, 1 Co at 2.05 Å
O ×1; neighbours 1 As at 1.71 Å, 1 Cu at 1.95 Å, 1 Co at 2.06 Å
O ×1; neighbours 1 As at 1.71 Å, 1 Cu at 1.94 Å, 1 Co at 2.05 Å
O ×1; neighbours 1 As at 1.69 Å, 1 Cu at 1.92 Å, 1 Co at 2.12 Å
O ×1; neighbours 1 V at 1.75 Å, 1 Cu at 1.90 Å, 1 Co at 2.06 Å
O ×1; neighbours 1 As at 1.70 Å, 1 Cu at 1.92 Å, 1 Co at 2.11 Å
O ×1; neighbours 1 As at 1.70 Å, 1 Cu at 1.92 Å, 1 Co at 2.10 Å
Volume 482.1 Å³ per formula unit, formation energy -6187 kJ/mol

Ba2CaCrO6
Space group Fm-3m (No. 225), 40 atoms in the conventional cell
Cell: a = 8.187 Å
Ba ×8; neighbours 12 O at 2.90 Å
Ca ×4; neighbours 6 O at 2.26 Å
Cr ×4; neighbours 6 O at 1.84 Å
O ×24; neighbours 1 Cr at 1.84 Å, 1 Ca at 2.26 Å, 4 Ba at 2.90 Å
Volume 137.2 Å³ per formula unit, formation energy -2533 kJ/mol
Same arrangement of atoms: Cs2HgYCl6, Cs2HgScI6, PrEu2NbO6, Ba2ErSbO6